Crystal structure (computed, ±1.2 kcal/mol per atom)

### CaH5PO6
Space group Cc (No. 9), 52 atoms in the conventional cell
Cell: a = 6.302 Å, b = 15.084 Å, c = 5.795 Å, β = 119.09 °
Ca ×4 at 0.5053 0.3280 0.2504; neighbours 8 O at 2.33–2.74 Å
P ×4 at 0.9865 0.3227 0.2370; neighbours 4 O at 1.51–1.61 Å
H ×4 at 0.1051 0.4329 0.8505; neighbours 1 O at 0.97 Å
H ×4 at 0.7710 0.0114 0.0015; neighbours 1 O at 0.97 Å
H ×4 at 0.7529 0.4911 0.6092; neighbours 1 O at 0.98 Å
H ×4 at 0.2934 0.3310 0.6350; neighbours 1 O at 0.99 Å
H ×4 at 0.7466 0.4128 0.7825; neighbours 1 O at 0.98 Å
O ×4 at 0.7948 0.3935 0.1041; neighbours 1 P at 1.51 Å, 1 Ca at 2.55 Å
O ×4 at 0.8926 0.2534 0.3584; neighbours 1 P at 1.53 Å, 2 Ca at 2.37–2.48 Å
O ×4 at 0.2481 0.0737 0.1177; neighbours 2 H at 0.98 Å, 1 Ca at 2.43 Å
O ×4 at 0.7680 0.0528 0.4877; neighbours 2 H at 0.97 Å, 1 Ca at 2.36 Å
O ×4 at 0.0787 0.2820 0.0640; neighbours 1 P at 1.51 Å, 2 Ca at 2.33–2.46 Å
O ×4 at 0.2214 0.3687 0.4749; neighbours 1 H at 0.99 Å, 1 P at 1.61 Å, 1 Ca at 2.74 Å
Volume 120.3 Å³ per formula unit, formation energy −592 kcal/mol


CaH4PO6 polymorphs (±7 meV/atom)

A) C2/c, 125.2 Å³ per formula unit, energy above the lowest 33 meV/atom; a = 6.398 Å, b = 14.988 Å, c = 5.536 Å, β = 109.4 °
   Ca: 8 O at 2.33–2.86 Å
   P: 4 O at 1.51–1.56 Å
   H: 1 O at 0.97 Å
   O: 0 to 1 P at 1.51–1.56 Å, 1 to 2 Ca at 2.33–2.86 Å, 0 to 2 H at 0.97 Å

B) P-1, 124.7 Å³ per formula unit, energy above the lowest 0 meV/atom; a = 6.134 Å, b = 6.321 Å, c = 7.439 Å, α = 76.3 °, β = 83.7 °, γ = 62.9 °
   Ca: 7 O at 2.30–2.50 Å
   P: 4 O at 1.50–1.67 Å
   H: 1 O at 0.98 Å
   O: 0 to 1 P at 1.50–1.67 Å, 1 to 2 Ca at 2.30–2.50 Å, 0 to 1 O at 1.46 Å, 0 to 2 H at 0.98 Å


Crystal structures (±0.05 eV/atom)

NaCaMn3HSi5O15
Space group P-1 (No. 2), 52 atoms in the conventional cell
Cell: a = 6.746 Å, b = 7.679 Å, c = 11.645 Å, α = 106.69 °, β = 92.78 °, γ = 94.29 °
Na ×2; neighbours 8 O at 2.19–2.90 Å
Ca ×2; neighbours 8 O at 2.31–3.05 Å
Mn ×2; neighbours 6 O at 2.12–2.39 Å
Mn ×2; neighbours 6 O at 2.11–2.34 Å
Mn ×2; neighbours 6 O at 2.09–2.21 Å
Si ×2; neighbours 4 O at 1.60–1.66 Å
Si ×2; neighbours 4 O at 1.59–1.68 Å
Si ×2; neighbours 4 O at 1.59–1.68 Å
Si ×2; neighbours 4 O at 1.60–1.65 Å
Si ×2; neighbours 4 O at 1.60–1.69 Å
H ×2; neighbours 1 O at 1.06 Å
O ×2; neighbours 1 Si at 1.60 Å, 1 Mn at 2.12 Å, 1 Na at 2.34 Å
O ×2; neighbours 1 Si at 1.62 Å, 3 Mn at 2.20–2.39 Å
O ×2; neighbours 2 Si at 1.62 Å, 1 Na at 2.19 Å
O ×2; neighbours 1 Si at 1.61 Å, 2 Mn at 2.21–2.23 Å, 1 Ca at 2.33 Å
O ×2; neighbours 1 Si at 1.59 Å, 1 Mn at 2.11 Å, 1 Ca at 2.35 Å
O ×2; neighbours 2 Si at 1.65–1.68 Å, 1 Ca at 2.46 Å, 1 Na at 2.74 Å
O ×2; neighbours 1 Si at 1.59 Å, 1 Mn at 2.09 Å, 1 Ca at 2.31 Å
O ×2; neighbours 1 Si at 1.60 Å, 2 Mn at 2.17–2.34 Å, 1 Ca at 2.31 Å
O ×2; neighbours 2 Si at 1.63–1.68 Å, 2 Ca at 2.63–3.05 Å
O ×2; neighbours 1 Si at 1.60 Å, 3 Mn at 2.18–2.29 Å
O ×2; neighbours 1 H at 1.06 Å, 1 Si at 1.63 Å, 1 Mn at 2.21 Å, 1 Na at 2.45 Å
O ×2; neighbours 2 Si at 1.65–1.69 Å, 1 Ca at 2.60 Å, 1 Na at 2.90 Å
O ×2; neighbours 1 Si at 1.60 Å, 2 Mn at 2.19 Å
O ×2; neighbours 1 Si at 1.61 Å, 2 Mn at 2.15–2.20 Å, 1 Na at 2.25 Å
O ×2; neighbours 2 Si at 1.65 Å, 2 Na at 2.45–2.69 Å
Volume 287.3 Å³ per formula unit, formation energy -2.841 eV/atom

PdSe6Cl2
Space group P2_1/c (No. 14), 18 atoms in the conventional cell
Cell: a = 4.263 Å, b = 8.428 Å, c = 12.900 Å, β = 99.61 °
Pd ×2; neighbours 2 Cl at 2.30 Å, 2 Se at 2.42 Å
Se ×4; neighbours 2 Se at 2.33–2.38 Å
Se ×4; neighbours 2 Se at 2.33–2.37 Å
Se ×4; neighbours 2 Se at 2.37 Å, 1 Pd at 2.42 Å
Cl ×4; neighbours 1 Pd at 2.30 Å
Volume 228.5 Å³ per formula unit, formation energy -0.252 eV/atom

AgCe5S8
Space group I-4 (No. 82), 28 atoms in the conventional cell
Cell: a = 8.516 Å, c = 8.609 Å
Ce ×8; neighbours 8 S at 2.83–3.13 Å
Ce ×2; neighbours 8 S at 2.85–3.03 Å
Ag ×2; neighbours 8 S at 2.83–3.19 Å
S ×8; neighbours 1 Ag at 2.83 Å, 5 Ce at 2.85–3.13 Å
S ×8; neighbours 5 Ce at 2.83–3.07 Å, 1 Ag at 3.19 Å
Volume 312.2 Å³ per formula unit, formation energy -2.203 eV/atom
Same arrangement of atoms: AgSm5Se8, KCe5S8, TlLa5Se8, AgGd5S8


Ca2H2S2O9 polymorphs (±2 kcal/mol)

1) P1, 172.8 Å³ per formula unit, relative energy 0.2 kcal/mol; a = 6.876 Å, b = 9.302 Å, c = 9.381 Å, α = 79.7 °, β = 68.5 °, γ = 68.4 °
   Ca: 8 to 9 O at 2.36–2.90 Å
   H: 1 O at 0.96 Å
   S: 4 O at 1.46–1.48 Å
   O: 0 to 1 S at 1.46–1.48 Å, 1 to 2 Ca at 2.36–2.90 Å, 0 to 2 H at 0.96 Å

2) P3_1, 172.1 Å³ per formula unit, relative energy 2.2 kcal/mol; a = 6.883 Å, c = 12.584 Å
   Ca: 8 to 9 O at 2.36–2.67 Å
   H: 1 O at 0.97 Å
   S: 4 O at 1.47–1.48 Å
   O: 0 to 1 S at 1.47–1.48 Å, 1 to 2 Ca at 2.36–2.67 Å, 0 to 2 H at 0.97 Å

3) C2, 172.8 Å³ per formula unit, relative energy 0.0 kcal/mol; a = 17.341 Å, b = 6.884 Å, c = 11.951 Å, β = 133.4 °
   Ca: 8 to 9 O at 2.34–2.93 Å
   H: 1 O at 0.96 Å
   S: 4 O at 1.46–1.49 Å
   O: 0 to 1 S at 1.46–1.49 Å, 1 to 2 Ca at 2.34–2.93 Å, 0 to 2 H at 0.96 Å


CaH4PO5F polymorphs (±1.9 kcal/mol)

a) P-1, 120.7 Å³ per formula unit, energy above the lowest 0.0 kcal/mol
   Ca: 7 O at 2.31–2.52 Å, 1 F at 2.99 Å
   P: 3 O at 1.50–1.52 Å, 1 F at 1.58 Å
   H: 1 O at 0.97–0.98 Å
   O: 0 to 1 P at 1.50–1.52 Å, 1 to 2 Ca at 2.31–2.52 Å, 0 to 2 H at 0.97–0.98 Å
   F: 1 P at 1.58 Å, 1 Ca at 2.99 Å

b) P-1, 150.9 Å³ per formula unit, energy above the lowest 23.3 kcal/mol
   Ca: 1 F at 2.17 Å, 4 O at 2.27–2.32 Å
   P: 4 O at 1.48–1.64 Å, 1 P at 2.36 Å
   H: 1 O at 0.97 Å
   O: 0 to 2 P at 1.48–1.64 Å, 0 to 1 Ca at 2.27–2.32 Å, 0 to 2 H at 0.97 Å
   F: 1 Ca at 2.17 Å


Crystal structures (±5 kJ/mol per atom)

CaH16O10
Space group Pc (No. 7), 54 atoms in the conventional cell
Cell: a = 6.104 Å, b = 6.109 Å, c = 11.164 Å, β = 99.47 °
Ca ×2 at 0.9883 0.5698 0.5009; neighbours 8 O at 2.42–2.55 Å
H ×2 at 0.3939 0.2975 0.6064; neighbours 1 O at 1.00 Å
H ×2 at 0.4632 0.5383 0.6237; neighbours 1 O at 0.98 Å
H ×2 at 0.7620 0.7003 0.7189; neighbours 1 O at 0.98 Å
H ×2 at 0.6523 0.8353 0.6043; neighbours 1 O at 0.99 Å
H ×2 at 0.2131 0.8568 0.7124; neighbours 1 O at 0.96 Å
H ×2 at 0.3127 0.9527 0.6006; neighbours 1 O at 1.03 Å
H ×2 at 0.0032 0.1234 0.6179; neighbours 1 O at 0.98 Å
H ×2 at 0.7629 0.2001 0.6152; neighbours 1 O at 0.99 Å
H ×2 at 0.5928 0.8504 0.3928; neighbours 1 O at 0.99 Å
H ×2 at 0.5274 0.6103 0.3760; neighbours 1 O at 0.97 Å
H ×2 at 0.3342 0.3114 0.3864; neighbours 1 O at 1.00 Å
H ×2 at 0.2606 0.4847 0.2785; neighbours 1 O at 0.97 Å
H ×2 at 0.6776 0.1974 0.3971; neighbours 1 O at 1.00 Å
H ×2 at 0.9158 0.1334 0.3797; neighbours 1 O at 0.98 Å
H ×2 at 0.0258 0.8314 0.2960; neighbours 1 O at 0.98 Å
H ×2 at 0.2238 0.9435 0.3904; neighbours 1 O at 1.00 Å
O ×2 at 0.5078 0.0725 0.5625; neighbours 1 O at 1.50 Å
O ×2 at 0.4596 0.0800 0.4268; neighbours 1 O at 1.50 Å
O ×2 at 0.3347 0.4436 0.6252; neighbours 2 H at 0.98–1.00 Å, 1 Ca at 2.45 Å
O ×2 at 0.7200 0.6920 0.6304; neighbours 2 H at 0.98 Å, 1 Ca at 2.47 Å
O ×2 at 0.1755 0.8816 0.6264; neighbours 2 H at 0.96–1.03 Å, 1 Ca at 2.52 Å
O ×2 at 0.9182 0.2504 0.6370; neighbours 2 H at 0.98 Å, 1 Ca at 2.55 Å
O ×2 at 0.6544 0.7057 0.3768; neighbours 2 H at 0.97–0.99 Å, 1 Ca at 2.42 Å
O ×2 at 0.2552 0.4525 0.3634; neighbours 2 H at 0.97–1.00 Å, 1 Ca at 2.52 Å
O ×2 at 0.8180 0.2610 0.3758; neighbours 2 H at 0.98–1.00 Å, 1 Ca at 2.47 Å
O ×2 at 0.0685 0.8869 0.3784; neighbours 2 H at 0.98–1.00 Å, 1 Ca at 2.47 Å
Volume 205.3 Å³ per formula unit, formation energy −3177 kJ/mol

---

GdLuCu2
Space group Fm-3m (No. 225), 16 atoms in the conventional cell
Cell: a = 6.870 Å
Gd ×4 at 0.0000 0.5000 0.0000; neighbours 8 Cu at 2.97 Å, 6 Lu at 3.43 Å, 12 Gd at 4.86 Å
Lu ×4 at 0.5000 0.5000 0.0000; neighbours 8 Cu at 2.97 Å, 6 Gd at 3.43 Å
Cu ×8 at 0.7500 0.2500 0.2500; neighbours 4 Gd at 2.97 Å, 4 Lu at 2.97 Å
Volume 81.1 Å³ per formula unit, formation energy −81 kJ/mol